Crystal structures of CeNi2Sb2 (computed, ±0.8 kcal/mol)

A) P4/nmm, 97.4 Å³ per formula unit, relative energy 0.0 kcal/mol
   Ce: 9 Ni at 3.25–3.76 Å, 9 Sb at 3.34–3.62 Å, 4 Ce at 4.44 Å
   Ni: 4 Sb at 2.55 Å, 4 Ce at 3.25 Å
   Ni: 5 Sb at 2.48–2.53 Å, 5 Ce at 3.42–3.76 Å
   Sb: 4 Ni at 2.53 Å, 4 Sb at 3.14 Å, 4 Ce at 3.39 Å
   Sb: 5 Ni at 2.48–2.55 Å, 5 Ce at 3.34–3.62 Å
B) I4/mmm, 99.0 Å³ per formula unit, relative energy 22.8 kcal/mol
   Ce: 8 Sb at 3.29 Å, 10 Ni at 3.46–3.51 Å, 4 Ce at 4.57 Å
   Ni: 1 Ni at 2.45 Å, 4 Sb at 2.56 Å, 5 Ce at 3.46–3.51 Å
   Sb: 4 Ni at 2.56 Å, 4 Sb at 3.23 Å, 4 Ce at 3.29 Å

Crystal structures of LiBaCeSbO6 (±6 kJ/mol)

1) F-43m, 144.9 Å³ per formula unit, relative energy 19.4 kJ/mol; a = 8.337 Å
   Ba: 12 O at 2.95 Å
   Ce: 6 O at 2.20 Å
   Sb: 6 O at 1.97 Å
   O: 1 Sb at 1.97 Å, 1 Ce at 2.20 Å, 2 Ba at 2.95 Å

2) Pnnn, 140.2 Å³ per formula unit, relative energy 0.0 kJ/mol; a = 8.228 Å, b = 8.230 Å, c = 8.285 Å
   Ba: 12 O at 2.63–3.36 Å
   Li: 0 to 4 O at 2.46 Å
   Ce: 6 O at 2.19–2.25 Å
   Sb: 6 O at 1.97–2.00 Å
   O: 1 Sb at 1.97–2.00 Å, 1 Ce at 2.19–2.25 Å, 0 to 1 Li at 2.46 Å, 2 Ba at 2.63–3.36 Å

Relaxed crystal structure (±0.03 eV per atom)

KSrCeSbO6
Space group P4_2/nnm (No. 134), 40 atoms in the conventional cell, origin choice 2
Cell: a = 8.325 Å, c = 8.241 Å
K ×4 at 0.2500 0.2500 0.2500; neighbours 12 O at 2.82–3.15 Å
Sr ×2 at 0.7500 0.2500 0.7500; neighbours 12 O at 2.59–3.06 Å
Sr ×2 at 0.2500 0.7500 0.7500; neighbours 12 O at 2.71–3.30 Å
Ce ×4 at 0.0000 0.5000 0.5000; neighbours 6 O at 2.20 Å
Sb ×4 at 0.5000 0.0000 0.0000; neighbours 6 O at 1.98 Å
O ×16 at 0.2635 0.9918 0.9703; neighbours 1 Sb at 1.99 Å, 1 Ce at 2.21 Å, 2 Sr at 2.71–3.06 Å, 2 K at 2.82–3.15 Å
O ×8 at 0.5301 0.0301 0.7639; neighbours 1 Sb at 1.98 Å, 1 Ce at 2.20 Å, 2 Sr at 2.59–3.30 Å, 2 K at 2.97 Å
Volume 142.8 Å³ per formula unit, formation energy -27.48 eV per formula unit
Same arrangement of atoms: KSrNdMnO6, KSrTbBiO6, KSrBiZrO6, KEuBiHfO6

Relaxed crystal structure (±1.2 kcal/mol per atom)

Ce3TiSb5
Space group P6_3/mcm (No. 193), 18 atoms in the conventional cell
Cell: a = 9.339 Å, c = 6.173 Å
Ce ×6 at 0.0000 0.3836 0.7500; neighbours 9 Sb at 3.16–3.38 Å, 10 Ce at 3.78–5.03 Å, 2 Ti at 3.90 Å
Ti ×2 at 0.0000 0.0000 0.5000; neighbours 6 Sb at 2.84 Å, 2 Ti at 3.09 Å, 6 Ce at 3.90 Å
Sb ×6 at 0.0000 0.7453 0.7500; neighbours 2 Ti at 2.84 Å, 5 Ce at 3.16–3.38 Å
Sb ×4 at 0.6667 0.3333 0.5000; neighbours 2 Sb at 3.09 Å, 6 Ce at 3.29 Å
Volume 233.1 Å³ per formula unit, formation energy -235 kcal/mol